## Crystal structures (computed, from a machine-learned potential, ±5 kJ/mol per atom)

CeAu2Ge2
Space group I4/mmm (No. 139), 10 atoms in the conventional cell
Cell: a = 4.371 Å, c = 10.415 Å
Ce ×2 at 0.0000 0.0000 0.0000; neighbours 10 Ge at 3.32–3.99 Å, 8 Au at 3.40 Å, 4 Ce at 4.37 Å
Ge ×4 at 0.0000 0.0000 0.6167; neighbours 1 Ge at 2.43 Å, 4 Au at 2.59 Å, 5 Ce at 3.32–3.99 Å
Au ×4 at 0.5000 0.0000 0.7500; neighbours 4 Ge at 2.59 Å, 4 Au at 3.09 Å, 4 Ce at 3.40 Å
Volume 99.5 Å³ per formula unit, formation energy -290 kJ/mol
Same arrangement of atoms: NdCu2Ga2, LaPd2As2, LuNi2Ge2, LuRh2Si2

YAl2BN4
Space group P1 (No. 1), 8 atoms in the conventional cell
Cell: a = 3.230 Å, b = 4.101 Å, c = 7.321 Å, α = 85.32 °, β = 81.01 °, γ = 86.53 °
Y ×1 at 0.8827 0.9134 0.0097; neighbours 7 N at 2.22–3.23 Å
Al ×1 at 0.0547 0.0082 0.4895; neighbours 4 N at 1.80–1.95 Å
Al ×1 at 0.4704 0.4988 0.7298; neighbours 4 N at 1.80–2.10 Å
B ×1 at 0.4402 0.5184 0.3592; neighbours 2 N at 1.31–1.37 Å
N ×1 at 0.3764 0.2810 0.9553; neighbours 1 Al at 1.80 Å, 4 Y at 2.22–3.23 Å
N ×1 at 0.2640 0.7758 0.2787; neighbours 1 B at 1.31 Å, 1 Al at 1.89 Å, 2 Y at 2.49–2.63 Å
N ×1 at 0.5464 0.2672 0.4809; neighbours 1 B at 1.37 Å, 3 Al at 1.91–2.10 Å
N ×1 at 0.9651 0.7372 0.6970; neighbours 3 Al at 1.80–1.90 Å, 1 Y at 2.43 Å
Volume 95.4 Å³ per formula unit, formation energy -913 kJ/mol

Rb2InAsBr6
Space group Fm-3m (No. 225), 40 atoms in the conventional cell
Cell: a = 11.111 Å
Rb ×8 at 0.7500 0.7500 0.7500; neighbours 12 Br at 3.93 Å
In ×4 at 0.5000 0.5000 0.5000; neighbours 6 Br at 2.91 Å
As ×4 at 0.5000 0.0000 0.5000; neighbours 6 Br at 2.64 Å
Br ×24 at 0.7378 0.0000 0.5000; neighbours 1 As at 2.64 Å, 1 In at 2.91 Å, 4 Rb at 3.93 Å
Volume 342.9 Å³ per formula unit, formation energy -1078 kJ/mol
Same arrangement of atoms: Rb2BiAuBr6, K2NaPrI6, PrEu2NbO6, Pb2TiSnO6

LiLa5Si4N10O
Space group P1 (No. 1), 21 atoms in the conventional cell
Cell: a = 5.736 Å, b = 6.497 Å, c = 8.308 Å, α = 103.15 °, β = 107.20 °, γ = 94.74 °
Li ×1 at 0.4515 0.9976 0.4704; neighbours 3 N at 1.96–2.18 Å
La ×1 at 0.9117 0.1436 0.3359; neighbours 9 N at 2.44–3.43 Å
La ×1 at 0.0884 0.8385 0.6675; neighbours 1 O at 2.40 Å, 7 N at 2.49–3.24 Å
La ×1 at 0.2852 0.7262 0.1261; neighbours 9 N at 2.49–3.31 Å
La ×1 at 0.7116 0.2818 0.8731; neighbours 8 N at 2.50–3.33 Å, 1 O at 2.61 Å
La ×1 at 0.4950 0.4891 0.4896; neighbours 7 N at 2.41–2.90 Å, 1 O at 2.94 Å
Si ×1 at 0.3770 0.2069 0.0953; neighbours 4 N at 1.70–1.75 Å
Si ×1 at 0.6248 0.7921 0.9092; neighbours 1 O at 1.64 Å, 3 N at 1.71 Å
Si ×1 at 0.1750 0.3566 0.7437; neighbours 4 N at 1.72–1.76 Å
Si ×1 at 0.8305 0.6440 0.2616; neighbours 4 N at 1.72–1.76 Å
N ×1 at 0.4839 0.9952 0.9868; neighbours 2 Si at 1.71–1.73 Å, 4 La at 2.66–3.08 Å
N ×1 at 0.6434 0.3988 0.1980; neighbours 2 Si at 1.72–1.75 Å, 4 La at 2.58–3.11 Å
N ×1 at 0.3880 0.5860 0.7887; neighbours 2 Si at 1.71–1.74 Å, 4 La at 2.62–2.99 Å
N ×1 at 0.1698 0.3022 0.9409; neighbours 2 Si at 1.74–1.76 Å, 4 La at 2.50–3.33 Å
N ×1 at 0.8318 0.7127 0.0684; neighbours 2 Si at 1.71–1.76 Å, 4 La at 2.49–3.31 Å
N ×1 at 0.8799 0.3878 0.6368; neighbours 1 Si at 1.72 Å, 4 La at 2.41–3.00 Å
N ×1 at 0.1365 0.6499 0.3733; neighbours 1 Si at 1.72 Å, 4 La at 2.43–3.34 Å
N ×1 at 0.2848 0.1641 0.6185; neighbours 1 Si at 1.72 Å, 1 Li at 1.96 Å, 4 La at 2.49–2.90 Å
N ×1 at 0.7012 0.8192 0.3885; neighbours 1 Si at 1.74 Å, 1 Li at 2.09 Å, 4 La at 2.53–2.77 Å
N ×1 at 0.2869 0.1315 0.2537; neighbours 1 Si at 1.70 Å, 1 Li at 2.18 Å, 4 La at 2.44–3.43 Å
O ×1 at 0.7430 0.8762 0.7738; neighbours 1 Si at 1.64 Å, 3 La at 2.40–2.94 Å
Volume 284.2 Å³ per formula unit, formation energy -3293 kJ/mol

Li3NiO3
Space group Pnnm (No. 58), 28 atoms in the conventional cell
Cell: a = 8.611 Å, b = 8.692 Å, c = 3.556 Å
Li ×4 at 0.8330 0.8303 0.5000; neighbours 4 O at 1.90–1.96 Å
Li ×4 at 0.6359 0.8985 0.0000; neighbours 4 O at 1.87–2.23 Å
Li ×4 at 0.3972 0.8557 0.5000; neighbours 4 O at 1.89–2.24 Å
Ni ×4 at 0.3844 0.3891 0.5000; neighbours 4 O at 1.77–1.90 Å
O ×4 at 0.8954 0.9019 0.0000; neighbours 2 Ni at 1.82–1.90 Å, 4 Li at 1.96–2.24 Å
O ×4 at 0.3293 0.8889 0.0000; neighbours 1 Ni at 1.84 Å, 4 Li at 1.87–1.91 Å
O ×4 at 0.6130 0.8142 0.5000; neighbours 1 Ni at 1.77 Å, 4 Li at 1.89–1.93 Å
Volume 66.5 Å³ per formula unit, formation energy -1169 kJ/mol

Cs2CdBi2S5
Space group Pnma (No. 62), 40 atoms in the conventional cell
Cell: a = 15.736 Å, b = 4.150 Å, c = 18.429 Å
Cs ×4 at 0.9944 0.7500 0.6269; neighbours 7 S at 3.45–3.58 Å
Cs ×4 at 0.5355 0.7500 0.3885; neighbours 6 S at 3.36–3.57 Å
Cd ×4 at 0.7115 0.2500 0.8544; neighbours 4 S at 2.52–2.57 Å
Bi ×4 at 0.2556 0.2500 0.9821; neighbours 5 S at 2.57–2.91 Å
Bi ×4 at 0.2070 0.7500 0.8050; neighbours 6 S at 2.69–3.02 Å
S ×4 at 0.6354 0.2500 0.9757; neighbours 1 Cd at 2.54 Å, 2 Bi at 2.80 Å, 3 Cs at 3.45–3.58 Å
S ×4 at 0.6369 0.7500 0.5618; neighbours 3 Bi at 2.69–2.91 Å, 3 Cs at 3.54–3.57 Å
S ×4 at 0.1808 0.7500 0.3536; neighbours 3 Bi at 2.57–2.87 Å, 2 Cs at 3.47 Å
S ×4 at 0.6994 0.2500 0.3383; neighbours 2 Cd at 2.52 Å, 1 Bi at 3.02 Å, 2 Cs at 3.44 Å
S ×4 at 0.8956 0.7500 0.2493; neighbours 1 Cd at 2.57 Å, 2 Bi at 2.81 Å, 3 Cs at 3.36–3.54 Å
Volume 300.8 Å³ per formula unit, formation energy -793 kJ/mol

La10Mn9O30
Space group P-1 (No. 2), 98 atoms in the conventional cell
Cell: a = 9.501 Å, b = 10.874 Å, c = 12.194 Å, α = 78.11 °, β = 75.86 °, γ = 74.27 °
La ×2 at 0.7543 0.0067 0.2360; neighbours 12 O at 2.43–3.29 Å
La ×2 at 0.5565 0.2102 0.6419; neighbours 12 O at 2.40–3.25 Å
La ×2 at 0.3515 0.3960 0.0512; neighbours 12 O at 2.40–3.22 Å
La ×2 at 0.7411 0.5032 0.2590; neighbours 12 O at 2.41–3.24 Å
La ×2 at 0.1612 0.5917 0.4548; neighbours 12 O at 2.42–3.32 Å
La ×2 at 0.5476 0.6870 0.6432; neighbours 12 O at 2.42–3.17 Å
La ×2 at 0.9547 0.8064 0.8571; neighbours 12 O at 2.41–3.11 Å
La ×2 at 0.3303 0.9066 0.0506; neighbours 12 O at 2.41–3.30 Å
La ×2 at 0.8424 0.8987 0.5548; neighbours 12 O at 2.40–3.16 Å
La ×2 at 0.9638 0.2826 0.8533; neighbours 12 O at 2.42–3.26 Å
Mn ×2 at 0.9019 0.5970 0.7040; neighbours 6 O at 1.91–2.09 Å
Mn ×2 at 0.6880 0.8033 0.1004; neighbours 6 O at 1.84–1.97 Å
Mn ×1 at 0.5000 0.0000 0.5000; neighbours 6 O at 1.93–2.06 Å
Mn ×2 at 0.9070 0.1001 0.6959; neighbours 6 O at 1.84–1.95 Å
Mn ×2 at 0.8050 0.1983 0.3971; neighbours 6 O at 1.83–2.07 Å
Mn ×2 at 0.7025 0.3035 0.0950; neighbours 6 O at 1.84–1.95 Å
Mn ×2 at 0.6058 0.3972 0.8027; neighbours 6 O at 1.84–2.10 Å
Mn ×2 at 0.7987 0.7048 0.4001; neighbours 6 O at 1.84–2.11 Å
Mn ×2 at 0.5965 0.9018 0.8012; neighbours 6 O at 1.89–2.10 Å
Mn ×1 at 0.0000 0.5000 0.0000; neighbours 6 O at 1.92–2.13 Å
O ×2 at 0.8412 0.1525 0.0653; neighbours 1 Mn at 1.84 Å, 4 La at 2.46–2.82 Å
O ×2 at 0.7108 0.2599 0.2529; neighbours 2 Mn at 1.90–2.07 Å, 4 La at 2.45–3.08 Å
O ×2 at 0.6634 0.3295 0.4611; neighbours 1 Mn at 1.83 Å, 4 La at 2.45–2.85 Å
O ×2 at 0.8715 0.3836 0.0670; neighbours 2 Mn at 1.92–1.95 Å, 4 La at 2.44–3.10 Å
O ×2 at 0.5259 0.4429 0.6731; neighbours 1 Mn at 1.84 Å, 4 La at 2.41–2.96 Å
O ×2 at 0.4392 0.5379 0.8799; neighbours 2 Mn at 1.91–2.07 Å, 4 La at 2.44–3.09 Å
O ×2 at 0.6743 0.5925 0.4567; neighbours 1 Mn at 1.84 Å, 4 La at 2.42–2.92 Å
O ×2 at 0.8268 0.6441 0.0784; neighbours 2 Mn at 1.89–2.13 Å, 4 La at 2.50–3.08 Å
O ×2 at 0.7323 0.5199 0.7315; neighbours 2 Mn at 1.94–1.96 Å, 4 La at 2.43–3.26 Å
O ×2 at 0.2998 0.6514 0.0665; neighbours 2 Mn at 1.93 Å, 4 La at 2.42–3.22 Å
O ×2 at 0.8963 0.6394 0.5438; neighbours 2 Mn at 1.92–2.09 Å, 4 La at 2.44–3.17 Å
O ×2 at 0.6974 0.7674 0.2557; neighbours 2 Mn at 1.87–2.11 Å, 4 La at 2.40–3.11 Å
O ×2 at 0.2232 0.7407 0.2794; neighbours 2 Mn at 1.87–2.10 Å, 4 La at 2.45–3.10 Å
O ×2 at 0.4521 0.7813 0.8784; neighbours 2 Mn at 1.87–2.08 Å, 4 La at 2.47–3.09 Å
O ×2 at 0.6407 0.8340 0.4807; neighbours 2 Mn at 1.95–1.97 Å, 4 La at 2.42–3.29 Å
O ×2 at 0.8419 0.8859 0.0667; neighbours 1 Mn at 1.84 Å, 4 La at 2.45–2.76 Å
O ×2 at 0.5187 0.7263 0.1277; neighbours 2 Mn at 1.94–1.96 Å, 4 La at 2.47–3.19 Å
O ×2 at 0.7397 0.7675 0.7297; neighbours 2 Mn at 1.90–2.09 Å, 4 La at 2.45–3.01 Å
O ×2 at 0.1013 0.8614 0.4629; neighbours 2 Mn at 1.91–2.02 Å, 4 La at 2.40–3.13 Å
O ×2 at 0.6902 0.8404 0.9354; neighbours 2 Mn at 1.96 Å, 4 La at 2.41–3.30 Å
O ×2 at 0.5078 0.9617 0.6711; neighbours 2 Mn at 1.89–2.06 Å, 4 La at 2.43–3.10 Å
O ×2 at 0.0440 0.9324 0.6768; neighbours 2 Mn at 1.92–1.95 Å, 4 La at 2.43–3.16 Å
O ×2 at 0.2590 0.9742 0.2711; neighbours 2 Mn at 1.88–2.10 Å, 4 La at 2.52–3.11 Å
O ×2 at 0.4525 0.0339 0.8822; neighbours 2 Mn at 1.92–1.94 Å, 4 La at 2.45–3.25 Å
O ×2 at 0.6668 0.0800 0.4665; neighbours 2 Mn at 1.93–2.00 Å, 4 La at 2.46–3.08 Å
O ×2 at 0.9249 0.0600 0.8468; neighbours 1 Mn at 1.84 Å, 4 La at 2.41–2.90 Å
O ×2 at 0.0828 0.1695 0.6628; neighbours 2 Mn at 1.93 Å, 4 La at 2.44–3.32 Å
O ×2 at 0.0530 0.4231 0.6794; neighbours 2 Mn at 1.92–2.07 Å, 4 La at 2.46–3.08 Å
O ×2 at 0.9372 0.3200 0.3243; neighbours 2 Mn at 1.91–2.00 Å, 4 La at 2.48–3.09 Å
O ×2 at 0.0898 0.4468 0.1334; neighbours 2 Mn at 1.93–1.96 Å, 4 La at 2.40–3.24 Å
Volume 581.3 Å³ per formula unit, formation energy -14112 kJ/mol

Mg6ZnBiO8
Space group Pm (No. 6), 16 atoms in the conventional cell
Cell: a = 4.127 Å, b = 4.127 Å, c = 11.463 Å, β = 90.68 °
Mg ×1 at 0.9965 0.0000 0.5210; neighbours 6 O at 2.06–2.20 Å
Mg ×1 at 0.4965 0.5000 0.5242; neighbours 6 O at 2.06–2.13 Å
Mg ×1 at 0.5027 0.0000 0.7092; neighbours 6 O at 2.06–2.33 Å
Mg ×1 at 0.4906 0.0000 0.3401; neighbours 5 O at 2.06–2.12 Å
Mg ×1 at 0.0024 0.5000 0.7092; neighbours 6 O at 2.06–2.33 Å
Mg ×1 at 0.9905 0.5000 0.3401; neighbours 5 O at 2.06–2.12 Å
Zn ×1 at 0.0092 0.0000 0.8864; neighbours 5 O at 1.99–2.09 Å
Bi ×1 at 0.5145 0.5000 0.0019; neighbours 4 O at 2.29–2.32 Å
O ×1 at 0.0028 0.0000 0.7130; neighbours 1 Zn at 1.99 Å, 5 Mg at 2.06–2.20 Å
O ×1 at 0.9905 0.0000 0.3375; neighbours 5 Mg at 2.06–2.10 Å
O ×1 at 0.5023 0.5000 0.7043; neighbours 5 Mg at 2.06 Å
O ×1 at 0.4903 0.5000 0.3387; neighbours 5 Mg at 2.06–2.13 Å
O ×1 at 0.5095 0.0000 0.9126; neighbours 2 Zn at 2.08 Å, 2 Bi at 2.30 Å, 1 Mg at 2.33 Å
O ×1 at 0.4966 0.0000 0.5247; neighbours 6 Mg at 2.06–2.12 Å
O ×1 at 0.0085 0.5000 0.9125; neighbours 2 Zn at 2.09 Å, 2 Bi at 2.29–2.32 Å, 1 Mg at 2.33 Å
O ×1 at 0.9965 0.5000 0.5247; neighbours 6 Mg at 2.06–2.12 Å
Volume 195.2 Å³ per formula unit, formation energy -3851 kJ/mol

---

## Crystal structures (±0.05 eV per atom)

Mg6ZnSnO8
Space group Pmm2 (No. 25), 16 atoms in the conventional cell
Cell: a = 4.176 Å, b = 8.209 Å, c = 5.020 Å
Mg ×1; neighbours 5 O at 2.08–2.13 Å
Mg ×1; neighbours 5 O at 2.01–2.13 Å
Mg ×2; neighbours 5 O at 2.05–2.14 Å
Mg ×2; neighbours 5 O at 2.01–2.19 Å
Zn ×1; neighbours 5 O at 1.98–2.15 Å
Sn ×1; neighbours 6 O at 2.09–2.93 Å
O ×2; neighbours 1 Zn at 1.98 Å, 3 Mg at 2.05–2.14 Å, 1 Sn at 2.25 Å
O ×2; neighbours 5 Mg at 2.09–2.14 Å
O ×1; neighbours 1 Zn at 2.05 Å, 4 Mg at 2.09–2.13 Å
O ×1; neighbours 2 Sn at 2.09–2.93 Å, 4 Mg at 2.10–2.13 Å
O ×1; neighbours 3 Mg at 2.01–2.08 Å, 2 Zn at 2.15 Å
O ×1; neighbours 3 Mg at 2.01–2.19 Å, 2 Sn at 2.14 Å
Volume 172.1 Å³ per formula unit, formation energy -40.35 eV per formula unit

V3H4O8
Space group P1 (No. 1), 15 atoms in the conventional cell
Cell: a = 2.916 Å, b = 5.520 Å, c = 8.643 Å, α = 87.16 °, β = 80.71 °, γ = 88.91 °
V ×1; neighbours 6 O at 1.62–2.21 Å
V ×1; neighbours 6 O at 1.73–2.19 Å
V ×1; neighbours 6 O at 1.74–2.02 Å
H ×1; neighbours 1 O at 0.97 Å
H ×1; neighbours 1 O at 0.98 Å
H ×1; neighbours 1 O at 0.97 Å
H ×1; neighbours 1 O at 0.98 Å
O ×1; neighbours 2 H at 0.97–0.98 Å, 1 V at 2.21 Å
O ×1; neighbours 1 V at 1.62 Å
O ×1; neighbours 3 V at 1.73–2.07 Å
O ×1; neighbours 3 V at 1.91–1.95 Å
O ×1; neighbours 1 H at 0.97 Å, 2 V at 1.94 Å
O ×1; neighbours 1 H at 0.98 Å, 2 V at 1.97–2.02 Å
O ×1; neighbours 3 V at 1.94–2.01 Å
O ×1; neighbours 3 V at 1.74–2.19 Å
Volume 137.1 Å³ per formula unit, formation energy -28.28 eV per formula unit